# Relaxed crystal structures (computed, machine-learned potential, ±5 kJ/mol per atom)

### Nd5Si3
Space group I4/mcm (No. 140), 32 atoms in the conventional cell
Cell: a = 7.716 Å, c = 13.695 Å
Nd ×16; neighbours 5 Si at 3.04–3.17 Å, 11 Nd at 3.25–4.03 Å
Nd ×4; neighbours 6 Si at 3.10–3.42 Å, 8 Nd at 3.49 Å
Si ×8; neighbours 1 Si at 2.53 Å, 8 Nd at 3.04–3.10 Å
Si ×4; neighbours 10 Nd at 3.17–3.42 Å
Volume 203.9 Å³ per formula unit, formation energy -533 kJ/mol

### Zr3N2O3
Space group Cmcm (No. 63), 32 atoms in the conventional cell
Cell: a = 4.044 Å, b = 10.586 Å, c = 10.580 Å
Zr ×4; neighbours 4 O at 2.11–2.13 Å, 2 N at 2.15 Å
Zr ×8; neighbours 3 O at 2.08–2.31 Å, 3 N at 2.12–2.19 Å
N ×8; neighbours 4 Zr at 2.12–2.19 Å
O ×4; neighbours 4 Zr at 2.13–2.31 Å
O ×8; neighbours 3 Zr at 2.08–2.12 Å
Volume 113.2 Å³ per formula unit, formation energy -2199 kJ/mol

### NaSr3CeP3O13
Space group P3 (No. 143), 42 atoms in the conventional cell
Cell: a = 9.572 Å, c = 7.053 Å
Na ×1; neighbours 6 O at 2.42–2.46 Å
Na ×1; neighbours 6 O at 2.41–2.46 Å
Sr ×3; neighbours 9 O at 2.37–3.37 Å
Sr ×3; neighbours 8 O at 2.37–2.89 Å
Ce ×1; neighbours 9 O at 2.45–2.55 Å
Ce ×1; neighbours 9 O at 2.37–2.47 Å
P ×3; neighbours 4 O at 1.52–1.55 Å
P ×3; neighbours 4 O at 1.52–1.56 Å
O ×3; neighbours 1 P at 1.55 Å, 1 Ce at 2.37 Å, 1 Na at 2.46 Å, 1 Sr at 2.89 Å
O ×3; neighbours 1 P at 1.53 Å, 1 Ce at 2.45 Å, 1 Na at 2.46 Å, 2 Sr at 2.88–3.37 Å
O ×3; neighbours 1 P at 1.53 Å, 1 Na at 2.42 Å, 1 Ce at 2.55 Å, 1 Sr at 2.58 Å
O ×3; neighbours 1 P at 1.54 Å, 1 Na at 2.41 Å, 1 Ce at 2.47 Å, 1 Sr at 2.59 Å
O ×3; neighbours 1 P at 1.52 Å, 3 Sr at 2.50–2.83 Å
O ×3; neighbours 1 P at 1.52 Å, 3 Sr at 2.51–2.91 Å
O ×3; neighbours 1 P at 1.55 Å, 2 Sr at 2.49–2.80 Å, 1 Ce at 2.50 Å
O ×3; neighbours 1 P at 1.56 Å, 1 Ce at 2.43 Å, 2 Sr at 2.52–2.84 Å
O ×1; neighbours 3 Sr at 2.37 Å
O ×1; neighbours 3 Sr at 2.37 Å
Volume 279.8 Å³ per formula unit, formation energy -6335 kJ/mol

### Na2Fe2C4SO16
Space group P1 (No. 1), 50 atoms in the conventional cell
Cell: a = 9.320 Å, b = 9.387 Å, c = 9.500 Å, α = 61.93 °, β = 62.30 °, γ = 62.70 °
Na ×1; neighbours 8 O at 2.29–2.96 Å
Na ×1; neighbours 8 O at 2.31–2.98 Å
Na ×1; neighbours 6 O at 2.30–2.59 Å
Na ×1; neighbours 8 O at 2.33–3.05 Å
Fe ×1; neighbours 6 O at 1.95–2.06 Å
Fe ×1; neighbours 6 O at 1.97–2.02 Å
Fe ×1; neighbours 6 O at 1.85–1.89 Å
Fe ×1; neighbours 6 O at 1.94–2.09 Å
C ×1; neighbours 3 O at 1.27–1.29 Å
C ×1; neighbours 3 O at 1.26–1.32 Å
C ×1; neighbours 3 O at 1.25–1.32 Å
C ×1; neighbours 3 O at 1.27–1.30 Å
C ×1; neighbours 3 O at 1.25–1.32 Å
C ×1; neighbours 3 O at 1.26–1.31 Å
C ×1; neighbours 3 O at 1.27 Å
C ×1; neighbours 3 O at 1.27–1.31 Å
S ×1; neighbours 4 O at 1.44–1.50 Å
S ×1; neighbours 4 O at 1.44–1.51 Å
O ×1; neighbours 1 C at 1.26 Å, 1 Fe at 2.04 Å, 1 Na at 2.76 Å
O ×1; neighbours 1 C at 1.29 Å, 1 Fe at 1.96 Å, 2 Na at 2.29–2.98 Å
O ×1; neighbours 1 C at 1.27 Å, 1 Fe at 2.00 Å, 1 Na at 2.85 Å
O ×1; neighbours 1 C at 1.29 Å, 1 Fe at 2.00 Å, 2 Na at 2.49–3.05 Å
O ×1; neighbours 1 C at 1.26 Å, 1 Fe at 1.97 Å
O ×1; neighbours 1 S at 1.50 Å, 1 Na at 2.52 Å
O ×1; neighbours 1 S at 1.44 Å, 2 Na at 2.46–2.54 Å
O ×1; neighbours 1 C at 1.32 Å, 1 Fe at 1.86 Å
O ×1; neighbours 1 C at 1.28 Å, 1 Fe at 1.98 Å, 1 Na at 2.31 Å
O ×1; neighbours 1 C at 1.27 Å, 1 Fe at 2.02 Å, 1 Na at 2.38 Å
O ×1; neighbours 1 C at 1.28 Å, 1 Fe at 2.09 Å, 2 Na at 2.53–2.78 Å
O ×1; neighbours 1 S at 1.44 Å, 2 Na at 2.50–2.55 Å
O ×1; neighbours 1 S at 1.50 Å, 2 Na at 2.51–2.70 Å
O ×1; neighbours 1 C at 1.31 Å, 1 Fe at 1.86 Å
O ×1; neighbours 1 C at 1.25 Å, 1 Fe at 1.95 Å
O ×1; neighbours 1 C at 1.30 Å, 1 Fe at 1.89 Å
O ×1; neighbours 1 C at 1.32 Å, 1 Fe at 1.86 Å
O ×1; neighbours 1 C at 1.32 Å, 1 Fe at 1.85 Å
O ×1; neighbours 1 C at 1.27 Å, 1 Fe at 2.06 Å, 1 Na at 2.34 Å
O ×1; neighbours 1 S at 1.45 Å, 2 Na at 2.37–2.44 Å
O ×1; neighbours 1 S at 1.44 Å, 1 Na at 2.38 Å
O ×1; neighbours 1 C at 1.28 Å, 1 Fe at 2.00 Å, 1 Na at 2.64 Å
O ×1; neighbours 1 C at 1.27 Å, 1 Fe at 2.01 Å, 1 Na at 2.38 Å
O ×1; neighbours 1 C at 1.27 Å, 1 Fe at 1.96 Å, 1 Na at 2.59 Å
O ×1; neighbours 1 C at 1.31 Å, 1 Fe at 1.89 Å
O ×1; neighbours 1 S at 1.51 Å, 1 Na at 2.52 Å
O ×1; neighbours 1 S at 1.48 Å, 1 Na at 2.30 Å
O ×1; neighbours 1 C at 1.27 Å, 1 Fe at 2.07 Å, 1 Na at 2.40 Å
O ×1; neighbours 1 C at 1.27 Å, 1 Fe at 1.97 Å, 1 Na at 2.96 Å
O ×1; neighbours 1 C at 1.27 Å, 1 Fe at 2.02 Å, 1 Na at 2.56 Å
O ×1; neighbours 1 C at 1.28 Å, 1 Fe at 1.94 Å, 1 Na at 2.33 Å
O ×1; neighbours 1 C at 1.25 Å, 1 Fe at 1.97 Å
Volume 309.0 Å³ per formula unit, formation energy -3506 kJ/mol

### AlC6N9
Space group Cmcm (No. 63), 64 atoms in the conventional cell
Cell: a = 6.867 Å, b = 12.095 Å, c = 10.686 Å
Al ×4; neighbours 6 N at 2.00 Å
C ×8; neighbours 2 N at 1.16–1.30 Å
C ×16; neighbours 2 N at 1.16–1.29 Å
N ×4; neighbours 2 C at 1.30 Å
N ×8; neighbours 1 C at 1.16 Å, 1 Al at 2.00 Å
N ×8; neighbours 2 C at 1.29 Å
N ×16; neighbours 1 C at 1.16 Å, 1 Al at 2.00 Å
Volume 221.9 Å³ per formula unit, formation energy 416 kJ/mol

### CsK2AlCl6
Space group Fm-3m (No. 225), 40 atoms in the conventional cell
Cell: a = 10.889 Å
Cs ×4; neighbours 6 Cl at 3.14 Å
K ×8; neighbours 12 Cl at 3.87 Å
Al ×4; neighbours 6 Cl at 2.31 Å
Cl ×24; neighbours 1 Al at 2.31 Å, 1 Cs at 3.14 Å, 4 K at 3.87 Å
Volume 322.8 Å³ per formula unit, formation energy -1947 kJ/mol

### ZnTe2O7
Space group P2_1 (No. 4), 20 atoms in the conventional cell
Cell: a = 5.807 Å, b = 8.582 Å, c = 6.775 Å, β = 101.38 °
Zn ×2; neighbours 5 O at 1.93–2.14 Å
Te ×2; neighbours 5 O at 1.80–2.03 Å
Te ×2; neighbours 4 O at 1.77–1.86 Å
O ×2; neighbours 2 Te at 1.86–2.03 Å
O ×2; neighbours 1 Te at 1.80 Å, 1 Zn at 1.93 Å
O ×2; neighbours 1 Te at 1.77 Å, 1 Zn at 2.08 Å
O ×2; neighbours 1 Te at 1.80 Å, 1 Zn at 1.99 Å
O ×2; neighbours 1 Te at 1.80 Å, 1 Zn at 2.14 Å
O ×2; neighbours 2 Te at 1.86–2.01 Å
O ×2; neighbours 1 Te at 1.80 Å, 1 Zn at 2.02 Å
Volume 165.5 Å³ per formula unit, formation energy -922 kJ/mol

### MoW2Te4Se2
Space group P3m1 (No. 156), 9 atoms in the conventional cell
Cell: a = 3.433 Å, c = 30.234 Å
Te ×1; neighbours 3 W at 2.70 Å
Te ×1; neighbours 3 W at 2.70 Å
Te ×1; neighbours 3 W at 2.70 Å
Te ×1; neighbours 3 W at 2.70 Å
Mo ×1; neighbours 6 Se at 2.56 Å
W ×1; neighbours 6 Te at 2.70 Å, 6 W at 3.43 Å
W ×1; neighbours 6 Te at 2.70 Å, 6 W at 3.43 Å
Se ×1; neighbours 3 Mo at 2.56 Å
Se ×1; neighbours 3 Mo at 2.56 Å
Volume 308.6 Å³ per formula unit, formation energy -250 kJ/mol